Relaxed crystal structures (computed, ±1.2 kcal/mol per atom)

SrHgPb
Space group P6_3mc (No. 186), 6 atoms in the conventional cell
Cell: a = 4.965 Å, c = 8.121 Å
Sr ×2 at 0.0000 0.0000 0.1678; neighbours 6 Hg at 3.28–3.78 Å, 6 Pb at 3.35–3.69 Å, 2 Sr at 4.06 Å
Hg ×2 at 0.3333 0.6667 0.9712; neighbours 4 Pb at 2.96–3.33 Å, 6 Sr at 3.28–3.78 Å
Pb ×2 at 0.3333 0.6667 0.3811; neighbours 4 Hg at 2.96–3.33 Å, 6 Sr at 3.35–3.69 Å
Volume 86.7 Å³ per formula unit, formation energy -42 kcal/mol
Same arrangement of atoms: CaAgBi, YbHgPb

Hg2TlPb
Space group C2 (No. 5), 8 atoms in the conventional cell
Cell: a = 7.088 Å, b = 8.394 Å, c = 3.438 Å, β = 90.38 °
Tl ×2 at 0.0000 0.8448 0.5000; neighbours 8 Hg at 3.22–3.30 Å, 2 Tl at 3.44 Å, 2 Pb at 3.58 Å
Hg ×4 at 0.7162 0.6253 0.9982; neighbours 1 Hg at 3.07 Å, 4 Tl at 3.22–3.30 Å, 4 Pb at 3.22–3.30 Å
Pb ×2 at 0.5000 0.9050 0.5000; neighbours 8 Hg at 3.22–3.30 Å, 2 Pb at 3.44 Å, 2 Tl at 3.58 Å
Volume 102.3 Å³ per formula unit, formation energy 2 kcal/mol

HgTl2Pb
Space group Cm (No. 8), 8 atoms in the conventional cell
Cell: a = 7.195 Å, b = 8.911 Å, c = 3.409 Å, β = 95.53 °
Tl ×4 at 0.6322 0.2151 0.2327; neighbours 3 Hg at 3.15–3.29 Å, 4 Pb at 3.27–3.50 Å, 2 Tl at 3.41 Å
Hg ×2 at 0.9040 0.0000 0.8283; neighbours 1 Pb at 3.15 Å, 6 Tl at 3.15–3.29 Å
Pb ×2 at 0.3323 0.0000 0.7062; neighbours 1 Hg at 3.15 Å, 8 Tl at 3.27–3.50 Å, 2 Pb at 3.41 Å
Volume 108.8 Å³ per formula unit, formation energy 2 kcal/mol

Yb2HgPb
Space group Fm-3m (No. 225), 16 atoms in the conventional cell
Cell: a = 7.593 Å
Yb ×8 at 0.7500 0.7500 0.2500; neighbours 4 Hg at 3.29 Å, 4 Pb at 3.29 Å, 6 Yb at 3.80 Å
Hg ×4 at 0.0000 0.0000 0.5000; neighbours 8 Yb at 3.29 Å
Pb ×4 at 0.5000 0.5000 0.0000; neighbours 8 Yb at 3.29 Å
Volume 109.4 Å³ per formula unit, formation energy -64 kcal/mol
Same arrangement of atoms: LiNd2Ga, Sm2AgIn, Er2IrZn, Nd2IrAu